Crystal structures (computed, ±0.05 eV per atom)

FeH8P2O10
Space group P2_1/c (No. 14), 42 atoms in the conventional cell
Cell: a = 5.307 Å, b = 9.923 Å, c = 8.653 Å, β = 123.30 °
Fe ×2; neighbours 6 O at 2.10–2.16 Å
P ×4; neighbours 4 O at 1.50–1.57 Å
H ×4; neighbours 1 O at 0.98 Å
H ×4; neighbours 1 O at 0.98 Å
H ×4; neighbours 1 O at 0.98 Å
H ×4; neighbours 1 O at 1.00 Å
O ×4; neighbours 1 P at 1.50 Å, 1 Fe at 2.14 Å
O ×4; neighbours 1 P at 1.51 Å, 1 Fe at 2.10 Å
O ×4; neighbours 2 H at 0.98 Å, 1 Fe at 2.16 Å
O ×4; neighbours 1 H at 0.98 Å, 1 P at 1.56 Å
O ×4; neighbours 1 H at 1.00 Å, 1 P at 1.57 Å
Volume 190.4 Å³ per formula unit, formation energy -34.74 eV per formula unit

---

Fe3H6P2O11
Space group Pbcn (No. 60), 88 atoms in the conventional cell
Cell: a = 8.662 Å, b = 9.359 Å, c = 9.890 Å
Fe ×4; neighbours 6 O at 2.01–2.26 Å
Fe ×8; neighbours 6 O at 2.02–2.36 Å
P ×8; neighbours 4 O at 1.53 Å
H ×8; neighbours 1 O at 0.97 Å
H ×8; neighbours 1 O at 1.00 Å
H ×8; neighbours 1 O at 0.98 Å
O ×8; neighbours 1 P at 1.54 Å, 1 Fe at 2.02 Å
O ×8; neighbours 1 P at 1.54 Å, 2 Fe at 2.05–2.15 Å
O ×8; neighbours 1 P at 1.53 Å, 2 Fe at 2.15–2.26 Å
O ×8; neighbours 1 P at 1.54 Å, 1 Fe at 2.01 Å
O ×4; neighbours 2 H at 0.97 Å, 2 Fe at 2.36 Å
O ×8; neighbours 2 H at 0.98–1.00 Å, 2 Fe at 2.14–2.18 Å
Volume 200.4 Å³ per formula unit, formation energy -38.33 eV per formula unit

* * *

Crystal structure (±1.2 kcal/mol per atom)

NaFe9H18S6O44
Space group C2/m (No. 12), 156 atoms in the conventional cell
Cell: a = 22.438 Å, b = 7.308 Å, c = 10.087 Å, β = 111.98 °
Na ×2 at 0.0000 0.0000 0.0000; neighbours 12 O at 2.64–2.96 Å
Fe ×4 at 0.2500 0.2500 0.5000; neighbours 6 O at 1.99–2.01 Å
Fe ×8 at 0.0814 0.7469 0.8300; neighbours 6 O at 1.94–2.06 Å
Fe ×4 at 0.1625 0.0000 0.1553; neighbours 6 O at 1.93–2.06 Å
Fe ×2 at 0.0000 0.5000 0.5000; neighbours 6 O at 1.97–2.05 Å
H ×8 at 0.4388 0.2910 0.4270; neighbours 1 O at 0.97 Å
H ×8 at 0.2643 0.7839 0.7616; neighbours 1 O at 0.98 Å
H ×8 at 0.1060 0.2981 0.0928; neighbours 1 O at 0.98 Å
H ×4 at 0.0085 0.0000 0.7046; neighbours 1 O at 0.97 Å
H ×4 at 0.3418 0.0000 0.0392; neighbours 1 O at 0.97 Å
H ×4 at 0.1695 0.5000 0.3804; neighbours 1 O at 0.98 Å
S ×4 at 0.3736 0.5000 0.5649; neighbours 4 O at 1.45–1.48 Å
S ×4 at 0.2050 0.0000 0.8913; neighbours 4 O at 1.46–1.48 Å
S ×4 at 0.0432 0.5000 0.2315; neighbours 4 O at 1.47 Å
O ×4 at 0.4314 0.5000 0.5326; neighbours 1 S at 1.45 Å
O ×4 at 0.2639 0.0000 0.8612; neighbours 1 S at 1.46 Å
O ×4 at 0.1032 0.5000 0.2053; neighbours 1 S at 1.47 Å
O ×8 at 0.4477 0.1924 0.3724; neighbours 1 H at 0.97 Å, 2 Fe at 1.94–1.97 Å
O ×8 at 0.2761 0.6872 0.7084; neighbours 1 H at 0.98 Å, 2 Fe at 2.01–2.06 Å
O ×8 at 0.1076 0.1894 0.0381; neighbours 1 H at 0.98 Å, 2 Fe at 1.93–2.01 Å, 1 Na at 2.68 Å
O ×4 at 0.0457 0.0000 0.7939; neighbours 1 H at 0.97 Å, 2 Fe at 1.99 Å, 1 Na at 2.64 Å
O ×4 at 0.3842 0.0000 0.1145; neighbours 1 H at 0.97 Å, 2 Fe at 1.96 Å
O ×4 at 0.2129 0.5000 0.4552; neighbours 1 H at 0.98 Å, 2 Fe at 1.99 Å
O ×8 at 0.3348 0.3354 0.5027; neighbours 1 S at 1.48 Å, 1 Fe at 1.99 Å
O ×8 at 0.1676 0.8342 0.8290; neighbours 1 S at 1.47 Å, 1 Fe at 2.04 Å
O ×8 at 0.0056 0.3348 0.1664; neighbours 1 S at 1.48 Å, 1 Fe at 2.06 Å, 1 Na at 2.94 Å
O ×4 at 0.3908 0.5000 0.7212; neighbours 1 S at 1.48 Å, 1 Fe at 2.02 Å, 1 Na at 2.96 Å
O ×4 at 0.2221 0.0000 0.0482; neighbours 1 S at 1.48 Å, 1 Fe at 2.01 Å
O ×4 at 0.0592 0.5000 0.3871; neighbours 1 S at 1.47 Å, 1 Fe at 2.05 Å
O ×4 at 0.1992 0.5000 0.6596
Volume 766.9 Å³ per formula unit, formation energy -2413 kcal/mol

* * *

Polymorphs of LiFeH5P2O9 (±3 kcal/mol)

A) Pna2_1, 189.4 Å³ per formula unit, energy above the lowest 0.0 kcal/mol; a = 14.801 Å, b = 6.619 Å, c = 7.734 Å
   Li: 3 O at 1.91–2.02 Å
   Fe: 6 O at 2.02–2.39 Å
   P: 4 O at 1.49–1.62 Å
   H: 1 O at 0.97–1.03 Å
   O: 0 to 2 H at 0.97–1.03 Å, 0 to 2 P at 1.49–1.62 Å, 0 to 1 Li at 1.91–2.02 Å, 0 to 1 Fe at 2.02–2.39 Å
B) P-1, 195.9 Å³ per formula unit, energy above the lowest 5.2 kcal/mol; a = 7.491 Å, b = 7.712 Å, c = 8.409 Å, α = 80.3 °, β = 67.1 °, γ = 61.2 °
   Li: 4 O at 1.96–2.06 Å
   Fe: 4 O at 1.93–2.04 Å
   P: 4 O at 1.51–1.61 Å
   H: 1 O at 0.97–1.04 Å
   O: 0 to 1 P at 1.51–1.61 Å, 0 to 1 Li at 1.96–2.06 Å, 0 to 1 Fe at 1.93–2.04 Å, 0 to 2 H at 0.97–1.04 Å

* * *

Polymorphs of Fe3H9S2O15 (±4 kcal/mol)

a) P1, 258.4 Å³ per formula unit, relative energy 2.8 kcal/mol; a = 7.016 Å, b = 7.030 Å, c = 7.054 Å, α = 62.1 °, β = 62.1 °, γ = 62.6 °
   Fe: 6 O at 1.94–2.08 Å
   H: 1 O at 0.97–1.04 Å
   S: 4 O at 1.46–1.49 Å
   O: 0 to 3 H at 0.97–1.04 Å, 0 to 2 Fe at 1.94–2.08 Å, 0 to 1 S at 1.46–1.49 Å
b) P1, 258.6 Å³ per formula unit, relative energy 0.0 kcal/mol; a = 6.996 Å, b = 7.016 Å, c = 7.027 Å, α = 62.9 °, β = 62.3 °, γ = 62.9 °
   Fe: 6 O at 1.95–2.06 Å
   H: 1 O at 0.97–1.01 Å
   S: 4 O at 1.46–1.49 Å
   O: 0 to 1 S at 1.46–1.49 Å, 0 to 2 Fe at 1.95–2.06 Å, 0 to 3 H at 0.97–1.01 Å

* * *

Polymorphs of FeHP2O7 (±7 kJ/mol)

a) P2_1/c, 122.0 Å³ per formula unit, energy above the lowest 5.5 kJ/mol; a = 7.358 Å, b = 8.242 Å, c = 9.757 Å, β = 124.5 °
   Fe: 6 O at 1.93–2.13 Å
   P: 4 O at 1.49–1.59 Å
   H: 1 O at 0.98 Å
   O: 1 to 2 P at 1.49–1.59 Å, 0 to 2 Fe at 1.93–2.13 Å, 0 to 1 H at 0.98 Å
b) P2_1/c, 121.5 Å³ per formula unit, energy above the lowest 0.0 kJ/mol; a = 4.844 Å, b = 12.783 Å, c = 8.650 Å, β = 114.9 °
   Fe: 6 O at 1.91–2.13 Å
   P: 4 O at 1.49–1.60 Å
   H: 1 O at 0.99 Å
   O: 1 to 2 P at 1.49–1.60 Å, 0 to 2 Fe at 1.91–2.13 Å, 0 to 1 H at 0.99 Å

* * *

Crystal structures (±1.2 kcal/mol per atom)

FeH14SO11
Space group P2_1/c (No. 14), 108 atoms in the conventional cell
Cell: a = 13.853 Å, b = 6.443 Å, c = 10.924 Å, β = 105.61 °
Fe ×2 at 0.5000 0.5000 0.0000; neighbours 6 O at 2.08–2.14 Å
Fe ×2 at 0.0000 0.0000 0.0000; neighbours 6 O at 2.08–2.20 Å
H ×4 at 0.3465 0.2311 0.5369; neighbours 1 O at 0.97 Å
H ×4 at 0.3711 0.0536 0.6413; neighbours 1 O at 0.98 Å
H ×4 at 0.3846 0.6890 0.7922; neighbours 1 O at 0.97 Å
H ×4 at 0.3457 0.4586 0.7924; neighbours 1 O at 0.97 Å
H ×4 at 0.4118 0.6218 0.5333; neighbours 1 O at 0.97 Å
H ×4 at 0.5216 0.6142 0.6207; neighbours 1 O at 0.97 Å
H ×4 at 0.0783 0.9855 0.8000; neighbours 1 O at 0.97 Å
H ×4 at 0.9659 0.0382 0.7427; neighbours 1 O at 0.98 Å
H ×4 at 0.1289 0.2282 0.6396; neighbours 1 O at 0.97 Å
H ×4 at 0.0923 0.1418 0.5007; neighbours 1 O at 0.98 Å
H ×4 at 0.2039 0.5804 0.5374; neighbours 1 O at 0.98 Å
H ×4 at 0.1692 0.7311 0.6324; neighbours 1 O at 0.98 Å
H ×4 at 0.1847 0.4255 0.8654; neighbours 1 O at 0.97 Å
H ×4 at 0.1541 0.6252 0.9301; neighbours 1 O at 0.97 Å
S ×4 at 0.2748 0.0328 0.8259; neighbours 4 O at 1.47–1.48 Å
O ×4 at 0.2972 0.0309 0.9667; neighbours 1 S at 1.48 Å
O ×4 at 0.3658 0.9683 0.7895; neighbours 1 S at 1.48 Å
O ×4 at 0.1927 0.8873 0.7726; neighbours 1 S at 1.47 Å
O ×4 at 0.2467 0.2449 0.7779; neighbours 1 S at 1.48 Å
O ×4 at 0.3740 0.0920 0.5559; neighbours 2 H at 0.97 Å, 1 Fe at 2.08 Å
O ×4 at 0.4052 0.5454 0.8116; neighbours 2 H at 0.97 Å, 1 Fe at 2.14 Å
O ×4 at 0.4724 0.7033 0.5648; neighbours 2 H at 0.97 Å, 1 Fe at 2.11 Å
O ×4 at 0.0214 0.0523 0.8199; neighbours 2 H at 0.97 Å, 1 Fe at 2.09 Å
O ×4 at 0.0712 0.2219 0.5658; neighbours 2 H at 0.97 Å, 1 Fe at 2.08 Å
O ×4 at 0.1469 0.6558 0.5520; neighbours 2 H at 0.98 Å, 1 Fe at 2.20 Å
O ×4 at 0.1304 0.4936 0.8904; neighbours 2 H at 0.97 Å
Volume 234.8 Å³ per formula unit, formation energy −775 kcal/mol

---

ZnFe2H28S4O30
Space group P-1 (No. 2), 65 atoms in the conventional cell
Cell: a = 6.334 Å, b = 6.335 Å, c = 15.041 Å, α = 93.51 °, β = 91.36 °, γ = 100.06 °
Zn ×1 at 0.0000 0.0000 0.0000; neighbours 6 O at 2.06–2.09 Å
Fe ×2 at 0.6031 0.3470 0.6828; neighbours 6 O at 1.94–2.05 Å
H ×2 at 0.8050 0.3424 0.9893; neighbours 1 O at 0.98 Å
H ×2 at 0.8333 0.2498 0.8913; neighbours 1 O at 0.96 Å
H ×2 at 0.3385 0.2624 0.9464; neighbours 1 O at 0.97 Å
H ×2 at 0.3883 0.0308 0.9214; neighbours 1 O at 0.97 Å
H ×2 at 0.2288 0.1789 0.1437; neighbours 1 O at 0.97 Å
H ×2 at 0.0018 0.2412 0.1620; neighbours 1 O at 0.97 Å
H ×2 at 0.9735 0.3761 0.7651; neighbours 1 O at 0.99 Å
H ×2 at 0.9088 0.1367 0.7246; neighbours 1 O at 0.99 Å
H ×2 at 0.4765 0.9548 0.7426; neighbours 1 O at 0.99 Å
H ×2 at 0.2962 0.0081 0.6786; neighbours 1 O at 0.98 Å
H ×2 at 0.8050 0.3043 0.5240; neighbours 1 O at 0.98 Å
H ×2 at 0.7182 0.0777 0.5589; neighbours 1 O at 0.99 Å
H ×2 at 0.3060 0.3133 0.5532; neighbours 1 O at 0.99 Å
H ×2 at 0.2496 0.4950 0.6207; neighbours 1 O at 0.98 Å
S ×2 at 0.3704 0.5968 0.8370; neighbours 4 O at 1.45–1.50 Å
S ×2 at 0.9098 0.7668 0.6145; neighbours 4 O at 1.46–1.50 Å
O ×2 at 0.4948 0.4370 0.7961; neighbours 1 S at 1.50 Å, 1 Fe at 1.94 Å
O ×2 at 0.1694 0.5845 0.7846; neighbours 1 S at 1.47 Å
O ×2 at 0.4965 0.8152 0.8338; neighbours 1 S at 1.48 Å
O ×2 at 0.3361 0.5417 0.9283; neighbours 1 S at 1.45 Å
O ×2 at 0.7674 0.6344 0.6761; neighbours 1 S at 1.50 Å, 1 Fe at 1.94 Å
O ×2 at 0.0625 0.6406 0.5775; neighbours 1 S at 1.46 Å
O ×2 at 0.7744 0.8286 0.5434; neighbours 1 S at 1.47 Å
O ×2 at 0.0207 0.9582 0.6671; neighbours 1 S at 1.47 Å
O ×2 at 0.8929 0.2650 0.9514; neighbours 2 H at 0.96 Å, 1 Zn at 2.08 Å
O ×2 at 0.3127 0.1132 0.9619; neighbours 2 H at 0.97 Å, 1 Zn at 2.09 Å
O ×2 at 0.0777 0.1502 0.1251; neighbours 2 H at 0.97 Å, 1 Zn at 2.06 Å
O ×2 at 0.8499 0.2572 0.7536; neighbours 2 H at 0.99 Å, 1 Fe at 2.05 Å
O ×2 at 0.4521 0.0372 0.6911; neighbours 2 H at 0.98 Å, 1 Fe at 2.04 Å
O ×2 at 0.7078 0.2313 0.5665; neighbours 2 H at 0.98 Å, 1 Fe at 2.03 Å
O ×2 at 0.3443 0.3897 0.6120; neighbours 2 H at 0.98 Å, 1 Fe at 2.00 Å
Volume 592.7 Å³ per formula unit, formation energy −1971 kcal/mol

* * *

Polymorphs of LiFeH8P3O13 (±4 kcal/mol)

1) P-1, 252.4 Å³ per formula unit, relative energy 0.0 kcal/mol; a = 7.328 Å, b = 7.464 Å, c = 9.853 Å, α = 82.1 °, β = 75.2 °, γ = 76.4 °
   Li: 4 O at 1.98–2.23 Å
   Fe: 6 O at 1.99–2.25 Å
   P: 4 O at 1.47–1.63 Å
   H: 1 O at 0.97–0.99 Å
   O: 0 to 2 P at 1.47–1.63 Å, 0 to 1 Li at 1.98–2.23 Å, 0 to 2 H at 0.97–0.99 Å, 0 to 1 Fe at 1.99–2.25 Å

2) P-1, 242.9 Å³ per formula unit, relative energy 0.6 kcal/mol; a = 6.995 Å, b = 7.515 Å, c = 9.789 Å, α = 84.3 °, β = 74.8 °, γ = 78.4 °
   Li: 6 O at 1.98–2.20 Å
   Fe: 7 O at 2.09–2.34 Å
   P: 4 O at 1.47–1.61 Å
   H: 1 O at 0.96–0.99 Å
   O: 0 to 2 P at 1.47–1.61 Å, 0 to 1 Fe at 2.09–2.34 Å, 0 to 2 H at 0.96–0.99 Å, 0 to 1 Li at 1.98–2.20 Å

3) P-1, 288.3 Å³ per formula unit, relative energy 6.1 kcal/mol; a = 7.006 Å, b = 8.860 Å, c = 10.056 Å, α = 92.2 °, β = 96.4 °, γ = 111.1 °
   Li: 4 O at 1.93–2.28 Å
   Fe: 6 O at 2.05–2.29 Å
   P: 4 O at 1.47–1.62 Å
   H: 1 O at 0.97–0.99 Å
   O: 0 to 2 H at 0.97–0.99 Å, 0 to 1 Fe at 2.05–2.29 Å, 0 to 1 Li at 1.93–2.28 Å, 0 to 2 P at 1.47–1.62 Å

* * *

Polymorphs of Li3Fe2HP4O14 (±16 kJ/mol)

A) P-1, 268.6 Å³ per formula unit, relative energy 0.1 kJ/mol
   Li: 4 to 6 O at 1.89–2.24 Å
   Fe: 5 O at 2.00–2.21 Å
   P: 4 O at 1.49–1.66 Å
   H: 1 O at 1.07 Å
   O: 1 to 2 P at 1.49–1.66 Å, 0 to 1 Fe at 2.00–2.21 Å, 0 to 2 Li at 1.89–2.24 Å, 0 to 1 H at 1.07 Å
B) P1, 268.6 Å³ per formula unit, relative energy 0.0 kJ/mol
   Li: 4 to 6 O at 1.88–2.30 Å
   Fe: 5 O at 2.00–2.20 Å
   P: 4 O at 1.49–1.66 Å
   H: 1 O at 1.07 Å
   O: 1 to 2 P at 1.49–1.66 Å, 0 to 1 Fe at 2.00–2.20 Å, 0 to 2 Li at 1.88–2.30 Å, 0 to 1 H at 1.07 Å

* * *

Crystal structures (±0.05 eV per atom)

Li2PdH2
Space group I4/mmm (No. 139), 10 atoms in the conventional cell
Cell: a = 3.061 Å, c = 10.244 Å
Li ×4; neighbours 5 H at 1.94–2.17 Å
H ×4; neighbours 1 Pd at 1.67 Å, 5 Li at 1.94–2.17 Å
Pd ×2; neighbours 2 H at 1.67 Å
Volume 48.0 Å³ per formula unit, formation energy -2.15 eV per formula unit
Same arrangement of atoms: Ba2PdN2, Sr2RuN2, Sr2ZnN2, Sr2CoN2

---

LiPdH
Space group P4/mmm (No. 123), 3 atoms in the conventional cell
Cell: a = 2.764 Å, c = 3.888 Å
Li ×1; neighbours 2 H at 1.94 Å
H ×1; neighbours 2 Li at 1.94 Å, 4 Pd at 1.95 Å
Pd ×1; neighbours 4 H at 1.95 Å
Volume 29.7 Å³ per formula unit, formation energy -1.09 eV per formula unit
Same arrangement of atoms: NiFeN, NiOF

---

Li3RhH6
Space group Pnma (No. 62), 40 atoms in the conventional cell
Cell: a = 8.390 Å, b = 4.706 Å, c = 8.411 Å
Li ×4; neighbours 7 H at 2.03–2.18 Å
Li ×4; neighbours 8 H at 1.86–2.42 Å
Li ×4; neighbours 7 H at 1.83–2.40 Å
H ×8; neighbours 1 Rh at 1.65 Å, 4 Li at 2.03–2.42 Å
H ×8; neighbours 1 Rh at 1.64 Å, 3 Li at 1.98–2.08 Å
H ×4; neighbours 1 Rh at 1.64 Å, 4 Li at 1.83–2.37 Å
H ×4; neighbours 1 Rh at 1.62 Å, 4 Li at 1.86–2.40 Å
Rh ×4; neighbours 6 H at 1.62–1.65 Å
Volume 83.0 Å³ per formula unit, formation energy -4.23 eV per formula unit